Crystal structures (computed, machine-learned potential, ±0.05 eV per atom)

### Co2O3F
Space group C2 (No. 5), 48 atoms in the conventional cell
Cell: a = 8.302 Å, b = 6.261 Å, c = 8.319 Å, β = 92.04 °
Co ×4 at 0.1232 0.0133 0.6248
Co ×4 at 0.3738 0.0016 0.8754
Co ×2 at 0.5000 0.9821 0.5000
Co ×4 at 0.7483 0.9802 0.7478
Co ×2 at 0.5000 0.5283 0.0000
O ×4 at 0.2495 0.1915 0.7489
O ×4 at 0.7757 0.0077 0.9711
O ×4 at 0.5254 0.9914 0.7222
O ×4 at 0.0285 0.0069 0.2234
O ×4 at 0.2777 0.9919 0.4742
O ×2 at 0.5000 0.6953 0.5000
O ×2 at 0.5000 0.8171 0.0000
F ×4 at 0.2389 0.7908 0.7435
F ×2 at 0.5000 0.3008 0.5000
F ×2 at 0.5000 0.2259 0.0000
Volume 54.0 Å³ per formula unit, formation energy -7.44 eV per formula unit

### Cs2LiIrC6N6
Space group Fm-3m (No. 225), 64 atoms in the conventional cell
Cell: a = 10.648 Å
Cs ×8 at 0.2500 0.2500 0.2500
Li ×4 at 0.0000 0.5000 0.5000
Ir ×4 at 0.5000 0.0000 0.0000
C ×24 at 0.6886 0.0000 0.0000
N ×24 at 0.2021 0.0000 0.0000
Volume 301.8 Å³ per formula unit, formation energy -4.77 eV per formula unit

### W17O47
Space group P1 (No. 1), 64 atoms in the conventional cell
Cell: a = 3.752 Å, b = 12.816 Å, c = 19.969 Å, α = 105.10 °, β = 95.11 °, γ = 90.21 °
W: neighbours 4 to 6 O at 1.68–2.74 Å, 0 to 1 W at 2.73 Å
O: neighbours 0 to 3 W at 1.68–2.74 Å, 0 to 1 O at 1.21 Å
Volume 922.9 Å³ per formula unit, formation energy -122.87 eV per formula unit

* * *

Crystal structure (±1.2 kcal/mol per atom)

ZrMnNi
Space group Amm2 (No. 38), 24 atoms in the conventional cell
Cell: a = 8.099 Å, b = 4.975 Å, c = 8.728 Å
Zr ×4 at 0.6895 0.0000 0.6673; neighbours 5 Ni at 2.89–2.92 Å, 7 Mn at 2.93–2.96 Å, 4 Zr at 3.06–3.08 Å
Zr ×4 at 0.8153 0.5000 0.8338; neighbours 7 Ni at 2.90–2.94 Å, 5 Mn at 2.91–2.97 Å, 4 Zr at 2.99–3.08 Å
Mn ×4 at 0.7511 0.0000 0.9988; neighbours 4 Ni at 2.49–2.51 Å, 2 Mn at 2.51 Å, 6 Zr at 2.92–2.97 Å
Mn ×4 at 0.5000 0.7409 0.9163; neighbours 4 Mn at 2.40–2.58 Å, 2 Ni at 2.48–2.55 Å, 6 Zr at 2.91–2.96 Å
Ni ×2 at 0.5000 0.5000 0.6678; neighbours 6 Mn at 2.48–2.55 Å, 6 Zr at 2.92 Å
Ni ×4 at 0.0000 0.7530 0.5845; neighbours 4 Ni at 2.46–2.54 Å, 2 Mn at 2.49 Å, 6 Zr at 2.89–2.92 Å
Ni ×2 at 0.0000 0.0000 0.8321; neighbours 4 Ni at 2.49–2.54 Å, 2 Mn at 2.49 Å, 6 Zr at 2.90 Å
Volume 44.0 Å³ per formula unit, formation energy -21 kcal/mol